## Crystal structure (calculated, ±0.05 eV/atom)

HgPb2Bi
Space group P1 (No. 1), 4 atoms in the conventional cell
Cell: a = 3.389 Å, b = 5.627 Å, c = 5.980 Å, α = 90.70 °, β = 90.04 °, γ = 90.21 °
Hg ×1 at 0.8744 0.8747 0.0229; neighbours 6 Pb at 3.27–3.46 Å, 2 Bi at 3.47 Å
Bi ×1 at 0.3755 0.3725 0.2227; neighbours 6 Pb at 3.32–3.50 Å, 2 Bi at 3.39 Å, 2 Hg at 3.47 Å
Pb ×1 at 0.3747 0.8756 0.5197; neighbours 2 Bi at 3.32 Å, 6 Pb at 3.39–3.54 Å, 4 Hg at 3.42–3.46 Å
Pb ×1 at 0.8754 0.3773 0.7346; neighbours 2 Hg at 3.27–3.33 Å, 4 Bi at 3.37–3.50 Å, 6 Pb at 3.39–3.54 Å
Volume 114.0 Å³ per formula unit, formation energy 0.037 eV/atom